## Relaxed crystal structures (computed, machine-learned potential, ±1.2 kcal/mol per atom)

Cd2Hg
Space group I4/mmm (No. 139), 6 atoms in the conventional cell
Cell: a = 3.870 Å, c = 8.613 Å
Cd ×4 at 0.0000 0.0000 0.3338
Hg ×2 at 0.5000 0.5000 0.5000
Volume 64.5 Å³ per formula unit, formation energy -2 kcal/mol

---

HoBO3
Space group P-1 (No. 2), 20 atoms in the conventional cell
Cell: a = 6.097 Å, b = 6.330 Å, c = 6.335 Å, α = 92.55 °, β = 107.65 °, γ = 108.02 °
Ho ×2 at 0.4412 0.2208 0.8178
Ho ×2 at 0.0530 0.3422 0.2706
B ×2 at 0.9783 0.2144 0.7608
B ×2 at 0.4856 0.2676 0.2790
O ×2 at 0.6190 0.1607 0.2032
O ×2 at 0.0379 0.0253 0.7742
O ×2 at 0.8471 0.2830 0.8750
O ×2 at 0.4440 0.2601 0.4757
O ×2 at 0.3695 0.3848 0.1271
O ×2 at 0.0907 0.3700 0.6443
Volume 54.7 Å³ per formula unit, formation energy -397 kcal/mol

---

FeTiP2O8
Space group P2_1/m (No. 11), 24 atoms in the conventional cell
Cell: a = 4.865 Å, b = 5.843 Å, c = 9.797 Å, β = 90.07 °
Ti ×2 at 0.4499 0.7500 0.7746
Fe ×2 at 0.9550 0.2500 0.7296
P ×2 at 0.4223 0.2500 0.9083
P ×2 at 0.8693 0.7500 0.5967
O ×2 at 0.6549 0.7500 0.9394
O ×2 at 0.7279 0.2500 0.8941
O ×2 at 0.1696 0.7500 0.6429
O ×2 at 0.1528 0.2500 0.5546
O ×4 at 0.2825 0.0419 0.8365
O ×4 at 0.7115 0.9493 0.6679
Volume 139.2 Å³ per formula unit, formation energy -709 kcal/mol

---

Ba2MgNb6N2O14
Space group Cm (No. 8), 50 atoms in the conventional cell
Cell: a = 20.293 Å, b = 3.966 Å, c = 8.859 Å, β = 90.28 °
Ba ×2 at 0.5136 0.5000 0.2528
Ba ×2 at 0.9828 0.0000 0.7357
Mg ×2 at 0.7215 0.5000 0.0748
Nb ×2 at 0.8695 0.5000 0.0418
Nb ×2 at 0.7790 0.0000 0.2835
Nb ×2 at 0.8715 0.5000 0.4322
Nb ×2 at 0.6346 0.0000 0.5645
Nb ×2 at 0.7383 0.5000 0.7357
Nb ×2 at 0.6303 0.0000 0.9331
N ×2 at 0.7076 0.0000 0.7495
N ×2 at 0.7929 0.5000 0.9108
O ×2 at 0.5643 0.0000 0.0693
O ×2 at 0.8566 0.0000 0.0971
O ×2 at 0.7074 0.0000 0.1015
O ×2 at 0.7898 0.5000 0.2411
O ×2 at 0.9227 0.5000 0.2443
O ×2 at 0.7133 0.0000 0.4185
O ×2 at 0.8675 0.0000 0.4194
O ×2 at 0.5692 0.0000 0.4224
O ×2 at 0.9395 0.5000 0.5667
O ×2 at 0.6453 0.5000 0.5908
O ×2 at 0.7963 0.5000 0.5764
O ×2 at 0.5751 0.0000 0.7524
O ×2 at 0.6478 0.5000 0.9252
O ×2 at 0.9371 0.5000 0.9138
Volume 356.5 Å³ per formula unit, formation energy -1513 kcal/mol

---

Na10Al7NbSi6S6O48
Space group P1 (No. 1), 234 atoms in the conventional cell
Cell: a = 8.545 Å, b = 14.814 Å, c = 21.487 Å, α = 88.64 °, β = 89.87 °, γ = 89.85 °
Na: neighbours 5 to 9 O at 2.22–3.05 Å
Nb: neighbours 6 O at 1.83–2.21 Å
Al: neighbours 4 to 6 O at 1.72–2.27 Å
Si: neighbours 4 O at 1.58–1.70 Å
S: neighbours 4 O at 1.44–1.51 Å
O: neighbours 0 to 1 Si at 1.58–1.70 Å, 0 to 1 Al at 1.72–2.27 Å, 0 to 3 Na at 2.22–3.05 Å, 0 to 1 S at 1.44–1.51 Å, 0 to 1 Nb at 1.83–2.21 Å
Volume 906.4 Å³ per formula unit, formation energy -4597 kcal/mol

---

Li2VF4
Space group I4/mmm (No. 139), 14 atoms in the conventional cell
Cell: a = 4.060 Å, c = 8.704 Å
Li ×4 at 0.0000 0.5000 0.7500
V ×2 at 0.0000 0.0000 0.0000
F ×4 at 0.0000 0.0000 0.7638
F ×4 at 0.5000 0.0000 0.0000
Volume 71.7 Å³ per formula unit, formation energy -488 kcal/mol
Same arrangement of atoms: Li2FeF4, Li2MnF4, Li2UO4